# Relaxed crystal structures (computed, machine-learned potential, ±0.03 eV per atom)

### BaFe12O19
Space group P6_3/mmc (No. 194), 64 atoms in the conventional cell
Cell: a = 5.870 Å, c = 22.970 Å
Ba ×2 at 0.3333 0.6667 0.7500; neighbours 12 O at 2.84–2.94 Å
Fe ×12 at 0.6641 0.8320 0.6088; neighbours 6 O at 1.92–2.09 Å
Fe ×4 at 0.3333 0.6667 0.4724; neighbours 4 O at 1.89 Å
Fe ×4 at 0.3333 0.6667 0.3097; neighbours 6 O at 1.96–2.06 Å
Fe ×2 at 0.0000 0.0000 0.0000; neighbours 6 O at 1.99 Å
Fe ×2 at 0.0000 0.0000 0.2500; neighbours 5 O at 1.85–2.25 Å
O ×12 at 0.5032 0.4968 0.3503; neighbours 3 Fe at 1.92–1.96 Å, 1 Ba at 2.84 Å
O ×6 at 0.8177 0.1823 0.7500; neighbours 3 Fe at 1.85–2.06 Å, 2 Ba at 2.94 Å
O ×12 at 0.3115 0.1558 0.5527; neighbours 4 Fe at 1.90–2.09 Å
O ×4 at 0.0000 0.0000 0.6522; neighbours 4 Fe at 1.98–2.25 Å
O ×4 at 0.6667 0.3333 0.0546; neighbours 4 Fe at 1.89–2.09 Å
Volume 342.8 Å³ per formula unit, formation energy -58.71 eV per formula unit
Same arrangement of atoms: PbFe12O19, CaAl12O19, SrAl12O19, SrFe12O19

### SrZr4SnO12
Space group Amm2 (No. 38), 36 atoms in the conventional cell
Cell: a = 8.491 Å, b = 8.003 Å, c = 7.574 Å
Sr ×2 at 0.5000 0.5000 0.5533; neighbours 10 O at 2.40–3.00 Å
Zr ×8 at 0.2338 0.7389 0.2468; neighbours 6 O at 1.98–2.26 Å
Sn ×2 at 0.0000 0.5000 0.9423; neighbours 6 O at 2.02–2.17 Å
O ×8 at 0.2967 0.7990 0.9950; neighbours 2 Zr at 1.98–2.04 Å, 1 Sr at 2.40 Å
O ×4 at 0.2126 0.5000 0.7828; neighbours 2 Zr at 2.11 Å, 1 Sn at 2.17 Å, 1 Sr at 3.00 Å
O ×4 at 0.1604 0.5000 0.1528; neighbours 1 Sn at 2.10 Å, 2 Zr at 2.13 Å
O ×4 at 0.0000 0.2674 0.8386; neighbours 1 Sn at 2.02 Å, 2 Zr at 2.12 Å
O ×4 at 0.5000 0.7223 0.2446; neighbours 2 Zr at 2.26 Å, 2 Sr at 2.65–2.94 Å
Volume 257.3 Å³ per formula unit, formation energy -52.43 eV per formula unit